## Crystal structures (calculated, ±0.7 kcal/mol per atom)

### Na2InTaSi2SO12
Space group Cc (No. 9), 76 atoms in the conventional cell
Cell: a = 15.319 Å, b = 8.966 Å, c = 9.047 Å, β = 126.12 °
Na ×4 at 0.1783 0.0478 0.7531; neighbours 7 O at 2.39–2.83 Å
Na ×4 at 0.7560 0.7552 0.4901; neighbours 6 O at 2.30–2.58 Å
Ta ×4 at 0.3895 0.2481 0.9341; neighbours 6 O at 1.91–2.12 Å
In ×4 at 0.6025 0.7432 0.0604; neighbours 6 O at 1.97–2.28 Å
Si ×4 at 0.4982 0.4545 0.7599; neighbours 4 O at 1.59–1.68 Å
Si ×4 at 0.8528 0.4034 0.7414; neighbours 4 O at 1.56–1.68 Å
S ×4 at 0.1484 0.3967 0.7564; neighbours 4 O at 1.44–1.50 Å
O ×4 at 0.1690 0.3559 0.9279; neighbours 1 S at 1.44 Å, 1 In at 2.22 Å
O ×4 at 0.0848 0.0394 0.9456; neighbours 1 Si at 1.59 Å, 1 In at 2.04 Å, 2 Na at 2.39–2.83 Å
O ×4 at 0.9740 0.3685 0.8976; neighbours 1 Si at 1.56 Å, 1 In at 1.97 Å
O ×4 at 0.8339 0.6337 0.0430; neighbours 1 Si at 1.68 Å, 1 Ta at 1.93 Å, 1 Na at 2.41 Å
O ×4 at 0.9321 0.9163 0.0933; neighbours 1 Si at 1.68 Å, 1 Ta at 1.91 Å
O ×4 at 0.0412 0.6586 0.0974; neighbours 1 S at 1.49 Å, 1 Ta at 2.04 Å
O ×4 at 0.7645 0.6769 0.2563; neighbours 1 Si at 1.61 Å, 1 In at 2.11 Å, 2 Na at 2.30–2.40 Å
O ×4 at 0.5689 0.6556 0.2320; neighbours 1 Si at 1.59 Å, 1 In at 2.06 Å, 2 Na at 2.41–2.56 Å
O ×4 at 0.1613 0.4454 0.2481; neighbours 1 S at 1.44 Å, 1 In at 2.28 Å, 1 Na at 2.46 Å
O ×4 at 0.2267 0.3143 0.7376; neighbours 1 S at 1.50 Å, 1 Ta at 2.12 Å, 2 Na at 2.53–2.58 Å
O ×4 at 0.4113 0.3611 0.7733; neighbours 1 Si at 1.64 Å, 1 Ta at 1.96 Å, 1 Na at 2.44 Å
O ×4 at 0.3393 0.0870 0.7525; neighbours 1 Si at 1.67 Å, 1 Ta at 1.97 Å, 2 Na at 2.44–2.49 Å
Volume 250.9 Å³ per formula unit, formation energy -1075 kcal/mol

---

### Na14In4Ta4Si11SO48
Space group P1 (No. 1), 246 atoms in the conventional cell
Cell: a = 9.034 Å, b = 15.664 Å, c = 21.984 Å, α = 90.18 °, β = 90.13 °, γ = 90.07 °
Na: neighbours 5 to 8 O at 2.28–3.05 Å
Ta: neighbours 6 O at 1.84–2.23 Å
In: neighbours 6 O at 2.05–2.38 Å
Si: neighbours 4 O at 1.58–1.67 Å
S: neighbours 4 O at 1.46–1.49 Å
O: neighbours 0 to 1 S at 1.46–1.49 Å, 0 to 1 In at 2.05–2.38 Å, 0 to 4 Na at 2.28–3.05 Å, 0 to 1 Si at 1.58–1.67 Å, 0 to 1 Ta at 1.84–2.23 Å
Volume 1037.0 Å³ per formula unit, formation energy -5093 kcal/mol

---

### Na6In2Ta2Si5SO24
Space group P1 (No. 1), 120 atoms in the conventional cell
Cell: a = 8.952 Å, b = 8.965 Å, c = 22.022 Å, α = 89.50 °, β = 89.54 °, γ = 60.25 °
Na: neighbours 5 to 8 O at 2.21–3.02 Å
Ta: neighbours 6 O at 1.86–2.29 Å
In: neighbours 6 O at 2.03–2.57 Å
Si: neighbours 4 O at 1.58–1.70 Å
S: neighbours 4 O at 1.44–1.51 Å
O: neighbours 0 to 1 Si at 1.58–1.70 Å, 0 to 1 In at 2.03–2.57 Å, 0 to 3 Na at 2.21–3.02 Å, 0 to 1 Ta at 1.86–2.29 Å, 0 to 1 S at 1.44–1.51 Å
Volume 511.4 Å³ per formula unit, formation energy -2424 kcal/mol

---

### Na4InTa3Si5SO24
Space group P1 (No. 1), 114 atoms in the conventional cell
Cell: a = 8.855 Å, b = 8.880 Å, c = 22.160 Å, α = 89.93 °, β = 89.53 °, γ = 60.25 °
Na: neighbours 6 to 8 O at 2.26–3.05 Å
Ta: neighbours 6 O at 1.84–2.23 Å
In: neighbours 6 O at 1.99–2.41 Å
Si: neighbours 4 O at 1.57–1.69 Å
S: neighbours 4 O at 1.44–1.50 Å
O: neighbours 0 to 1 S at 1.44–1.50 Å, 0 to 1 In at 1.99–2.41 Å, 0 to 3 Na at 2.26–3.05 Å, 0 to 1 Si at 1.57–1.69 Å, 0 to 1 Ta at 1.84–2.23 Å
Volume 504.3 Å³ per formula unit, formation energy -2405 kcal/mol